## Crystal structures (computed, from a machine-learned potential, ±0.05 eV/atom)

### Ni3Ti3Te2O16
Space group Cm (No. 8), 48 atoms in the conventional cell
Cell: a = 10.234 Å, b = 5.807 Å, c = 9.054 Å, β = 90.77 °
Ti ×4 at 0.9140 0.2513 0.7905; neighbours 6 O at 1.87–2.02 Å, 1 Ti at 2.89 Å
Ti ×2 at 0.8430 0.0000 0.2824; neighbours 6 O at 1.87–2.07 Å
Ni ×2 at 0.6724 0.5000 0.7945; neighbours 6 O at 2.00–2.07 Å
Ni ×4 at 0.5894 0.7549 0.2921; neighbours 6 O at 1.84–2.14 Å
Te ×2 at 0.8253 0.5000 0.5114; neighbours 6 O at 1.90–1.97 Å
Te ×2 at 0.6618 0.0000 0.0163; neighbours 6 O at 1.88–1.96 Å
O ×4 at 0.9037 0.2618 0.3979; neighbours 1 Te at 1.91 Å, 1 Ti at 1.94 Å, 1 Ni at 2.14 Å
O ×2 at 0.9743 0.5000 0.6519; neighbours 1 Te at 1.97 Å, 2 Ti at 2.02 Å
O ×2 at 0.8493 0.5000 0.9016; neighbours 2 Ti at 1.88 Å, 1 Ni at 2.04 Å
O ×2 at 0.9948 0.0000 0.7002; neighbours 2 Ti at 1.87 Å, 1 Ni at 2.00 Å
O ×2 at 0.5081 0.5000 0.1971; neighbours 1 Ti at 1.87 Å, 2 Ni at 1.90 Å
O ×4 at 0.7646 0.2759 0.6517; neighbours 1 Te at 1.93 Å, 1 Ti at 1.97 Å, 1 Ni at 2.07 Å
O ×2 at 0.8172 0.0000 0.8946; neighbours 1 Te at 1.95 Å, 2 Ti at 2.01 Å
O ×2 at 0.6628 0.5000 0.4079; neighbours 1 Te at 1.90 Å, 2 Ni at 1.96 Å
O ×4 at 0.7462 0.7842 0.1504; neighbours 1 Te at 1.94 Å, 1 Ti at 1.99 Å, 1 Ni at 2.07 Å
O ×2 at 0.6653 0.0000 0.3896; neighbours 2 Ni at 1.84 Å, 1 Ti at 2.07 Å
O ×4 at 0.5828 0.7636 0.9039; neighbours 1 Te at 1.88 Å, 1 Ti at 2.00 Å, 1 Ni at 2.05 Å
O ×2 at 0.5236 0.0000 0.1638; neighbours 2 Ni at 1.95 Å, 1 Te at 1.96 Å
Volume 269.0 Å³ per formula unit, formation energy -1.825 eV/atom

---

### CaB3C6O6
Space group P1 (No. 1), 16 atoms in the conventional cell
Cell: a = 5.585 Å, b = 6.500 Å, c = 6.918 Å, α = 94.64 °, β = 102.93 °, γ = 92.54 °
Ca ×1 at 0.0244 0.9246 0.0439; neighbours 4 O at 2.27–2.65 Å, 2 C at 2.80–2.94 Å, 3 B at 2.83–2.91 Å
B ×1 at 0.4244 0.7057 0.2335; neighbours 1 C at 1.45 Å, 1 B at 1.63 Å, 1 Ca at 2.83 Å
B ×1 at 0.6083 0.3008 0.9875; neighbours 3 C at 1.47–1.57 Å
B ×1 at 0.5550 0.8886 0.1377; neighbours 2 C at 1.50 Å, 1 B at 1.63 Å, 2 Ca at 2.84–2.91 Å
C ×1 at 0.1290 0.3318 0.4508; neighbours 2 O at 1.15–1.17 Å
C ×1 at 0.6932 0.0196 0.6090; neighbours 2 O at 1.16 Å
C ×1 at 0.7492 0.5194 0.0322; neighbours 1 O at 1.25 Å, 1 C at 1.45 Å, 1 B at 1.57 Å
C ×1 at 0.3804 0.1710 0.9073; neighbours 1 O at 1.27 Å, 1 C at 1.42 Å, 1 B at 1.47 Å
C ×1 at 0.5708 0.0897 0.0464; neighbours 1 C at 1.42 Å, 2 B at 1.48–1.50 Å, 1 Ca at 2.80 Å
C ×1 at 0.6236 0.6685 0.1354; neighbours 2 B at 1.45–1.50 Å, 1 C at 1.45 Å, 1 Ca at 2.94 Å
O ×1 at 0.1140 0.1846 0.3386; neighbours 1 C at 1.17 Å, 1 Ca at 2.48 Å
O ×1 at 0.7243 0.8675 0.6867; neighbours 1 C at 1.17 Å, 1 Ca at 2.65 Å
O ×1 at 0.1426 0.4775 0.5594; neighbours 1 C at 1.15 Å
O ×1 at 0.6608 0.1712 0.5330; neighbours 1 C at 1.16 Å
O ×1 at 0.9404 0.5681 0.9777; neighbours 1 C at 1.25 Å, 1 Ca at 2.33 Å
O ×1 at 0.1596 0.1118 0.8209; neighbours 1 C at 1.27 Å, 1 Ca at 2.27 Å
Volume 243.5 Å³ per formula unit, formation energy -0.557 eV/atom

---

### GdDy3Ni4
Space group Pm (No. 6), 8 atoms in the conventional cell
Cell: a = 5.431 Å, b = 4.177 Å, c = 6.994 Å, β = 90.26 °
Gd ×1 at 0.6336 0.0000 0.6803; neighbours 7 Ni at 2.88–2.92 Å, 8 Dy at 3.56–3.72 Å, 2 Gd at 4.18 Å
Dy ×1 at 0.8660 0.0000 0.1802; neighbours 7 Ni at 2.86–2.92 Å, 8 Dy at 3.55–4.18 Å, 2 Gd at 3.71 Å
Dy ×1 at 0.3653 0.5000 0.3182; neighbours 7 Ni at 2.84–2.94 Å, 8 Dy at 3.55–4.18 Å, 2 Gd at 3.59 Å
Dy ×1 at 0.1337 0.5000 0.8204; neighbours 7 Ni at 2.86–2.94 Å, 4 Gd at 3.56 Å, 6 Dy at 3.58–4.18 Å
Ni ×1 at 0.1284 0.0000 0.5348; neighbours 2 Ni at 2.55 Å, 5 Dy at 2.86–2.89 Å, 2 Gd at 2.88–2.92 Å
Ni ×1 at 0.3705 0.0000 0.0380; neighbours 2 Ni at 2.56 Å, 6 Dy at 2.86–2.92 Å, 1 Gd at 2.89 Å
Ni ×1 at 0.8755 0.5000 0.4612; neighbours 2 Ni at 2.55 Å, 5 Dy at 2.85–2.94 Å, 2 Gd at 2.91 Å
Ni ×1 at 0.6271 0.5000 0.9669; neighbours 2 Ni at 2.56 Å, 5 Dy at 2.84–2.94 Å, 2 Gd at 2.90 Å
Volume 158.6 Å³ per formula unit, formation energy -0.413 eV/atom